## Crystal structures (calculated, ±0.05 eV/atom)

K3ClO
Space group Pm (No. 6), 5 atoms in the conventional cell
Cell: a = 5.105 Å, b = 5.110 Å, c = 5.113 Å, β = 90.01 °
K ×1; neighbours 2 O at 2.55 Å, 4 Cl at 3.60–3.62 Å
K ×1; neighbours 2 O at 2.56 Å, 4 Cl at 3.58–3.65 Å
K ×1; neighbours 2 O at 2.55 Å, 4 Cl at 3.59–3.64 Å
Cl ×1; neighbours 12 K at 3.58–3.65 Å
O ×1; neighbours 6 K at 2.55 Å
Volume 133.4 Å³ per formula unit, formation energy -1.588 eV/atom

Tm2In
Space group P6_3/mmc (No. 194), 6 atoms in the conventional cell
Cell: a = 5.252 Å, c = 6.597 Å
Tm ×2; neighbours 8 Tm at 3.30–3.45 Å, 6 In at 3.45 Å
Tm ×2; neighbours 5 In at 3.03–3.30 Å, 12 Tm at 3.45–4.48 Å
In ×2; neighbours 11 Tm at 3.03–3.45 Å
Volume 78.8 Å³ per formula unit, formation energy -0.469 eV/atom
Same arrangement of atoms: Ce2In, Mn2Ge, Pr2In, Tb2In

Li6V2O5F2
Space group P1 (No. 1), 30 atoms in the conventional cell
Cell: a = 5.737 Å, b = 5.744 Å, c = 9.649 Å, α = 99.13 °, β = 90.39 °, γ = 119.21 °
Li ×1; neighbours 3 O at 1.93–2.05 Å, 2 F at 2.10 Å
Li ×1; neighbours 3 O at 1.88–2.23 Å, 2 F at 1.97–2.02 Å
Li ×1; neighbours 3 O at 1.88–2.15 Å, 2 F at 1.93–2.12 Å
Li ×1; neighbours 5 O at 1.95–2.11 Å
Li ×1; neighbours 4 O at 1.92–2.13 Å, 1 F at 2.03 Å
Li ×1; neighbours 3 O at 1.93–2.08 Å, 2 F at 2.06–2.09 Å
Li ×1; neighbours 5 O at 1.95–2.11 Å
Li ×1; neighbours 3 O at 1.91–2.12 Å, 2 F at 1.94–2.05 Å
Li ×1; neighbours 3 O at 1.92–2.20 Å, 2 F at 1.93–2.15 Å
Li ×1; neighbours 3 O at 1.92–2.05 Å, 2 F at 1.98–2.35 Å
Li ×1; neighbours 3 O at 1.87–2.24 Å, 2 F at 1.96–2.13 Å
Li ×1; neighbours 5 O at 1.95–2.11 Å
V ×1; neighbours 5 O at 1.94–2.04 Å, 1 F at 2.09 Å
V ×1; neighbours 4 O at 1.91–2.03 Å, 2 F at 2.05–2.09 Å
V ×1; neighbours 4 O at 1.92–2.02 Å, 2 F at 2.02–2.10 Å
V ×1; neighbours 4 O at 1.95–2.00 Å, 2 F at 2.05 Å
O ×1; neighbours 5 Li at 1.88–1.95 Å, 1 V at 1.94 Å
O ×1; neighbours 5 Li at 1.88–1.95 Å, 1 V at 1.91 Å
O ×1; neighbours 4 Li at 1.98–2.23 Å, 2 V at 1.99–2.04 Å
O ×1; neighbours 2 V at 1.99 Å, 4 Li at 2.03–2.20 Å
O ×1; neighbours 2 V at 2.00 Å, 4 Li at 2.02–2.13 Å
O ×1; neighbours 4 Li at 1.92–2.03 Å, 2 V at 1.99–2.01 Å
O ×1; neighbours 2 V at 1.97–2.03 Å, 4 Li at 2.07–2.12 Å
O ×1; neighbours 4 Li at 2.00–2.07 Å, 2 V at 2.00–2.02 Å
O ×1; neighbours 5 Li at 1.87–1.95 Å, 1 V at 1.92 Å
O ×1; neighbours 2 V at 1.95–1.98 Å, 4 Li at 2.11–2.24 Å
F ×1; neighbours 4 Li at 1.96–2.10 Å, 2 V at 2.09 Å
F ×1; neighbours 2 V at 2.05 Å, 4 Li at 2.05–2.13 Å
F ×1; neighbours 4 Li at 2.02–2.35 Å, 2 V at 2.02–2.09 Å
F ×1; neighbours 5 Li at 1.93–2.03 Å, 1 V at 2.05 Å
Volume 136.4 Å³ per formula unit, formation energy -2.494 eV/atom

---

## Crystal structures (±1.2 kcal/mol per atom)

MoO4
Space group P-1 (No. 2), 10 atoms in the conventional cell
Cell: a = 3.645 Å, b = 3.883 Å, c = 8.659 Å, α = 86.48 °, β = 89.60 °, γ = 89.10 °
Mo ×2 at 0.7361 0.6013 0.8313
O ×2 at 0.6853 0.7763 0.6290
O ×2 at 0.2183 0.5922 0.3647
O ×2 at 0.7593 0.0317 0.8811
O ×2 at 0.7477 0.4874 0.1060
Volume 61.2 Å³ per formula unit, formation energy -142 kcal/mol

CoMn10N9
Space group P2_1/c (No. 14), 80 atoms in the conventional cell
Cell: a = 6.532 Å, b = 8.195 Å, c = 14.868 Å, β = 105.73 °
Mn ×4 at 0.5816 0.8770 0.5675
Mn ×4 at 0.5868 0.1269 0.0679
Mn ×4 at 0.7710 0.8747 0.2047
Mn ×4 at 0.7707 0.3752 0.2036
Mn ×4 at 0.6915 0.3729 0.3903
Mn ×4 at 0.9631 0.1230 0.3472
Mn ×4 at 0.0377 0.1268 0.1550
Mn ×4 at 0.3025 0.3769 0.1080
Mn ×4 at 0.4995 0.1249 0.2495
Mn ×4 at 0.8595 0.8735 0.0240
Co ×4 at 0.8572 0.3742 0.0238
N ×4 at 0.5847 0.3754 0.0668
N ×4 at 0.4991 0.3749 0.2495
N ×4 at 0.7029 0.1252 0.3935
N ×4 at 0.5826 0.8745 0.0663
N ×4 at 0.7714 0.1254 0.2010
N ×4 at 0.0365 0.3747 0.1523
N ×4 at 0.9590 0.3750 0.3455
N ×4 at 0.2986 0.1247 0.1080
N ×4 at 0.2294 0.1244 0.2996
Volume 191.5 Å³ per formula unit, formation energy -143 kcal/mol

SrIn4
Space group I4/mmm (No. 139), 10 atoms in the conventional cell
Cell: a = 4.838 Å, c = 11.966 Å
Sr ×2 at 0.5000 0.5000 0.5000
In ×4 at 0.5000 0.0000 0.2500
In ×4 at 0.0000 0.0000 0.3858
Volume 140.1 Å³ per formula unit, formation energy -40 kcal/mol

LiMg14Sn
Space group Amm2 (No. 38), 32 atoms in the conventional cell
Cell: a = 10.287 Å, b = 6.322 Å, c = 10.991 Å
Li ×2 at 0.5000 0.0000 0.6668
Mg ×2 at 0.0000 0.5000 0.6674
Mg ×2 at 0.0000 0.0000 0.6668
Mg ×4 at 0.5000 0.7466 0.4130
Mg ×4 at 0.0000 0.7503 0.4181
Mg ×8 at 0.2536 0.7516 0.5840
Mg ×4 at 0.2513 0.0000 0.3345
Mg ×4 at 0.2490 0.5000 0.3333
Sn ×2 at 0.5000 0.5000 0.6652
Volume 357.4 Å³ per formula unit, formation energy -15 kcal/mol

Os
Space group P2_1/c (No. 14), 8 atoms in the conventional cell
Cell: a = 5.083 Å, b = 4.615 Å, c = 5.095 Å, β = 105.04 °
Os ×4 at 0.8922 0.3381 0.2952
Os ×4 at 0.3613 0.3419 0.1386
Volume 14.4 Å³ per formula unit, formation energy 6 kcal/mol

NaLiO
Space group I4/mmm (No. 139), 24 atoms in the conventional cell
Cell: a = 8.930 Å, c = 4.498 Å
Na ×8 at 0.1570 0.5000 0.0000
Li ×8 at 0.6496 0.3504 0.5000
O ×8 at 0.2196 0.5000 0.5000
Volume 44.8 Å³ per formula unit, formation energy -112 kcal/mol